## Crystal structure (computed, from a machine-learned potential, ±0.05 eV/atom)

### H5BO2F4
Space group P2_1/c (No. 14), 48 atoms in the conventional cell
Cell: a = 6.588 Å, b = 9.615 Å, c = 6.934 Å, β = 95.51 °
B ×4 at 0.2959 0.3818 0.1479
H ×4 at 0.1970 0.5794 0.5808
H ×4 at 0.1006 0.7544 0.4576
H ×4 at 0.3376 0.7430 0.4931
H ×4 at 0.2178 0.4621 0.7631
H ×4 at 0.2853 0.4167 0.5588
O ×4 at 0.2112 0.7156 0.5432
O ×4 at 0.1857 0.4707 0.6221
F ×4 at 0.3974 0.4482 0.3063
F ×4 at 0.4133 0.2699 0.0903
F ×4 at 0.1093 0.3306 0.1964
F ×4 at 0.2629 0.4757 0.9937
Volume 109.3 Å³ per formula unit, formation energy -1.926 eV/atom